Lowest-energy products of mixtures of solids, 0 K (calculated, from a machine-learned potential)

AgF + XeF4 ⟶ AgF2 + XeF3   -15 ± 1.2 kcal/mol
PtF4 + XeF2: no products of lower energy found
Ce2Se3 + Pr2Se3: no products of lower energy found
HBr + ZnBr2: no products of lower energy found
NdCl3 + SbCl5: no products of lower energy found
Cr2Se3 + Os: no products of lower energy found
ThBr4 + Ru: no products of lower energy found
6 Tl2O + 17 OsO2 ⟶ 5 Os + 4 Tl3Os3O10   -64 ± 18 kcal/mol
PbS2 + SrS ⟶ PbS + SrS2   -2 ± 3 kcal/mol
RuBr3 + La ⟶ Ru + LaBr3   -178 ± 2 kcal/mol